Relaxed crystal structure (calculated, ±0.7 kcal/mol per atom)

### Y4AsSe3
Space group I4/mmm (No. 139), 16 atoms in the conventional cell
Cell: a = 5.718 Å, c = 11.455 Å
Y ×4 at 0.0000 0.0000 0.2443; neighbours 1 As at 2.80 Å, 5 Se at 2.86–2.93 Å
Y ×4 at 0.5000 0.0000 0.5000; neighbours 2 As at 2.86 Å, 4 Se at 2.86 Å
As ×2 at 0.0000 0.0000 0.0000; neighbours 6 Y at 2.80–2.86 Å
Se ×4 at 0.0000 0.5000 0.2500; neighbours 6 Y at 2.86 Å
Se ×2 at 0.5000 0.5000 0.0000; neighbours 6 Y at 2.86–2.93 Å
Volume 187.2 Å³ per formula unit, formation energy −373 kcal/mol
Same arrangement of atoms: In4SbTe3, Mg3MnO4, LiV3O4, Y4SiS3